# Mixtures of solids and their lowest-energy products at 0 K (computed)

PbO + Tl: no products of lower energy found

WCl4 + 4 Ag = W + 4 AgCl
Formation energies (eV): WCl4 -4.838; Ag 0.000; W 0.000; AgCl -1.321.
ΔE = 1×(0.000) + 4×(-1.321) − 1×(-4.838) − 4×(0.000) ≈ -0.45 ± 0.18 eV

3 ZrCl4 + 4 Tb = 3 Zr + 4 TbCl3
Formation energies (eV): ZrCl4 -10.24; Tb 0.00; Zr 0.00; TbCl3 -10.49.
ΔE = 3×(0.00) + 4×(-10.49) − 3×(-10.24) − 4×(0.00) = -11.24 ± 0.4 eV

---

Nd2Te3 + Os: no products of lower energy found
3 Ho2O3 + 5 As2O3 = 4 As + 6 HoAsO4   -526 ± 80 kJ/mol
PdF4 + 4 Rb = Pd + 4 RbF   -1683 ± 17 kJ/mol

---

Ge3N4 + GaN: no products of lower energy found
Y2Se3 + 6 Li ⟶ 2 Y + 3 Li2Se   -48 ± 10 kcal/mol
Gd2S3 + Pt: no products of lower energy found
Zr3N4 + ErN: no products of lower energy found
GeO2 + Li2O ⟶ Li2GeO3   -31 ± 2 kcal/mol
PdF2 + NiF2: no products of lower energy found
Tb2O3 + U: no products of lower energy found
Cr2Se3 + 18 Pd ⟶ 2 CrPd3 + 3 Pd4Se   -7 ± 20 kcal/mol
2 H2O + Th ⟶ 2 H2 + ThO2   -141 ± 9 kcal/mol
CeI3 + Fe: no products of lower energy found